# Ternary oxides from Y2O3 and oxides of group 13 (calculated, machine-learned potential, ±1.9 kcal/mol)

element  reaction                energy per formula unit of product (kcal/mol)
B        B2O3 + Y2O3 ⟶ 2 YBO3    -21
Al       Al2O3 + Y2O3 ⟶ 2 YAlO3  -6
Ga       Ga2O3 + Y2O3 ⟶ 2 YGaO3  -1
In       In2O3 + Y2O3 ⟶ 2 YInO3  0

# Ternary selenides from Yb2Se3 and selenides of the lanthanides (±0.15 eV)

element  reaction                     energy per formula unit of product (eV)
La       La2Se3 + Yb2Se3 = 2 LaYbSe3  -0.13
Ce       Ce2Se3 + Yb2Se3 = 2 YbCeSe3  -0.11
Pr       Pr2Se3 + Yb2Se3 = 2 YbPrSe3  -0.08
Nd       Nd2Se3 + Yb2Se3 = 2 YbNdSe3  -0.07
Sm       Sm2Se3 + Yb2Se3 = 2 YbSmSe3  0.00